Crystal structures (calculated, ±1.2 kcal/mol per atom)

### InH4PNO5
Space group P4_32_12 (No. 96), 96 atoms in the conventional cell
Cell: a = 9.397 Å, c = 11.154 Å
In ×4 at 0.1048 0.8952 0.2500
In ×4 at 0.6526 0.3474 0.2500
P ×8 at 0.3328 0.1875 0.2555
H ×8 at 0.3968 0.8037 0.3385
H ×8 at 0.4966 0.9405 0.2958
H ×8 at 0.4808 0.8004 0.2062
H ×8 at 0.5791 0.7872 0.3312
N ×8 at 0.4886 0.8321 0.2942
O ×8 at 0.2621 0.2477 0.1419
O ×8 at 0.2763 0.0383 0.2839
O ×8 at 0.4947 0.1797 0.2433
O ×8 at 0.2896 0.2862 0.3598
O ×8 at 0.9701 0.9909 0.3845
Volume 123.1 Å³ per formula unit, formation energy -374 kcal/mol

### InH9P2N2O8
Space group Cc (No. 9), 88 atoms in the conventional cell
Cell: a = 9.048 Å, b = 17.570 Å, c = 6.648 Å, β = 132.68 °
In ×4 at 0.2342 0.8775 0.7191
P ×4 at 0.2205 0.6747 0.7519
P ×4 at 0.2893 0.9243 0.2595
H ×4 at 0.5581 0.6854 0.6635
H ×4 at 0.3838 0.7518 0.5648
H ×4 at 0.0345 0.7360 0.0001
H ×4 at 0.3594 0.7006 0.3271
H ×4 at 0.6113 0.8674 0.4435
H ×4 at 0.8443 0.9372 0.1448
H ×4 at 0.4174 0.5029 0.0455
H ×4 at 0.7042 0.9844 0.4894
H ×4 at 0.7002 0.9532 0.8058
N ×4 at 0.4574 0.7259 0.5158
N ×4 at 0.7951 0.9777 0.9983
O ×4 at 0.0505 0.6280 0.5056
O ×4 at 0.4128 0.6293 0.8933
O ×4 at 0.1844 0.6804 0.9544
O ×4 at 0.7352 0.7453 0.1833
O ×4 at 0.2086 0.8764 0.0094
O ×4 at 0.2321 0.8781 0.3960
O ×4 at 0.5195 0.9311 0.4566
O ×4 at 0.1896 0.9975 0.6747
Volume 194.2 Å³ per formula unit, formation energy -738 kcal/mol

### InH12N3S3O12
Space group P2_1/c (No. 14), 124 atoms in the conventional cell
Cell: a = 8.926 Å, b = 15.593 Å, c = 9.080 Å, β = 109.23 °
In ×4 at 0.7199 0.2499 0.2285
H ×4 at 0.9065 0.9979 0.8043
H ×4 at 0.4349 0.4637 0.1309
H ×4 at 0.9168 0.9907 0.6224
H ×4 at 0.7044 0.9309 0.2992
H ×4 at 0.2302 0.2977 0.3862
H ×4 at 0.2141 0.0683 0.3289
H ×4 at 0.2483 0.3939 0.4767
H ×4 at 0.9818 0.9102 0.7489
H ×4 at 0.9205 0.8390 0.0651
H ×4 at 0.7582 0.6957 0.4253
H ×4 at 0.4612 0.4801 0.3202
H ×4 at 0.6772 0.0350 0.3181
S ×4 at 0.7557 0.4079 0.4768
S ×4 at 0.9539 0.3482 0.0454
S ×4 at 0.4579 0.1722 0.3925
N ×4 at 0.2003 0.3336 0.4673
N ×4 at 0.6206 0.9774 0.2894
N ×4 at 0.8982 0.9572 0.7124
O ×4 at 0.6520 0.3539 0.3475
O ×4 at 0.7877 0.1386 0.1280
O ×4 at 0.6704 0.4872 0.4813
O ×4 at 0.3125 0.2106 0.2891
O ×4 at 0.5793 0.1660 0.3132
O ×4 at 0.8862 0.0728 0.4659
O ×4 at 0.8799 0.3298 0.1673
O ×4 at 0.4301 0.0856 0.4378
O ×4 at 0.9075 0.4238 0.4550
O ×4 at 0.9183 0.2247 0.4321
O ×4 at 0.5178 0.2714 0.0318
O ×4 at 0.8757 0.8538 0.3807
Volume 298.3 Å³ per formula unit, formation energy -819 kcal/mol

### Na2In2H6P4O17
Space group P-1 (No. 2), 62 atoms in the conventional cell
Cell: a = 9.206 Å, b = 9.325 Å, c = 9.337 Å, α = 89.82 °, β = 61.38 °, γ = 80.70 °
Na ×2 at 0.9195 0.7598 0.1795
Na ×2 at 0.5165 0.3106 0.7021
In ×2 at 0.7511 0.8684 0.7052
In ×2 at 0.7352 0.3709 0.2162
P ×2 at 0.8527 0.5945 0.9081
P ×2 at 0.8388 0.1154 0.4169
P ×2 at 0.6925 0.5834 0.5430
P ×2 at 0.3429 0.8629 0.9940
H ×2 at 0.9549 0.0042 0.8012
H ×2 at 0.8910 0.4523 0.7069
H ×2 at 0.8825 0.3750 0.4859
H ×2 at 0.4522 0.2854 0.0105
H ×2 at 0.6161 0.8842 0.4026
H ×2 at 0.5956 0.9531 0.2594
O ×2 at 0.9932 0.6605 0.9077
O ×2 at 0.9370 0.4536 0.7827
O ×2 at 0.7449 0.6935 0.8518
O ×2 at 0.9784 0.1859 0.4150
O ×2 at 0.9223 0.9946 0.2692
O ×2 at 0.7625 0.0070 0.8803
O ×2 at 0.8229 0.4608 0.5649
O ×2 at 0.7541 0.7273 0.5283
O ×2 at 0.5699 0.2446 0.9269
O ×2 at 0.4801 0.9081 0.8371
O ×2 at 0.7401 0.0472 0.5740
O ×2 at 0.6895 0.5448 0.3878
O ×2 at 0.5283 0.5807 0.6979
O ×2 at 0.7108 0.2300 0.3998
O ×2 at 0.6377 0.8636 0.2924
O ×2 at 0.7369 0.5520 0.0762
O ×2 at 0.7784 0.2111 0.0336
Volume 345.9 Å³ per formula unit, formation energy -1490 kcal/mol

### NaInH6Se2O8
Space group Cc (No. 9), 72 atoms in the conventional cell
Cell: a = 7.347 Å, b = 12.865 Å, c = 9.514 Å, β = 104.04 °
Na ×4 at 0.9552 0.3365 0.2718
In ×4 at 0.0493 0.1922 0.9587
H ×4 at 0.8526 0.4956 0.0483
H ×4 at 0.7708 0.0241 0.9163
H ×4 at 0.1184 0.2433 0.1249
H ×4 at 0.4635 0.2983 0.0481
H ×4 at 0.9043 0.1542 0.5316
H ×4 at 0.5920 0.3729 0.3176
Se ×4 at 0.6975 0.0782 0.1289
Se ×4 at 0.7991 0.3770 0.8756
O ×4 at 0.2010 0.4748 0.2262
O ×4 at 0.6720 0.4479 0.7527
O ×4 at 0.7919 0.1796 0.2127
O ×4 at 0.7394 0.2553 0.8918
O ×4 at 0.4907 0.0952 0.0192
O ×4 at 0.0195 0.3696 0.8725
O ×4 at 0.8423 0.0528 0.0106
O ×4 at 0.7910 0.4262 0.0428
Volume 218.1 Å³ per formula unit, formation energy -308 kcal/mol

### InH3O3
Space group P1 (No. 1), 28 atoms in the conventional cell
Cell: a = 6.846 Å, b = 6.890 Å, c = 6.894 Å, α = 109.78 °, β = 107.19 °, γ = 111.09 °
In ×1 at 0.5053 0.5034 0.5028
In ×1 at 0.0046 0.5204 0.9975
In ×1 at 0.9998 0.0013 0.5027
In ×1 at 0.4849 0.9976 0.0049
H ×1 at 0.8203 0.3726 0.5488
H ×1 at 0.7154 0.5493 0.1648
H ×1 at 0.5465 0.8324 0.3757
H ×1 at 0.8930 0.0868 0.1799
H ×1 at 0.0448 0.7356 0.6846
H ×1 at 0.3024 0.0388 0.3373
H ×1 at 0.7015 0.0604 0.7546
H ×1 at 0.6341 0.6855 0.9489
H ×1 at 0.2748 0.4493 0.8238
H ×1 at 0.3544 0.3157 0.0458
H ×1 at 0.1908 0.6729 0.4811
H ×1 at 0.0408 0.3905 0.3470
O ×1 at 0.8273 0.5057 0.6659
O ×1 at 0.4842 0.3268 0.1672
O ×1 at 0.8411 0.6786 0.1671
O ×1 at 0.3228 0.8337 0.1596
O ×1 at 0.6673 0.8354 0.5022
O ×1 at 0.8392 0.1364 0.2929
O ×1 at 0.1719 0.8592 0.6814
O ×1 at 0.2828 0.1641 0.4432
O ×1 at 0.7265 0.1816 0.8994
O ×1 at 0.1470 0.3243 0.8236
O ×1 at 0.5136 0.6825 0.8257
O ×1 at 0.1719 0.5267 0.3579
Volume 62.8 Å³ per formula unit, formation energy -224 kcal/mol

### InHO2
Space group R3 (No. 146), 48 atoms in the conventional cell
Cell: a = 7.510 Å, c = 9.178 Å
In ×3 at 0.6667 0.3333 0.8441
In ×9 at 0.8372 0.6584 0.1623
H ×3 at 0.3333 0.6667 0.6869
H ×9 at 0.7979 0.6459 0.6711
O ×3 at 0.3333 0.6667 0.7988
O ×9 at 0.3498 0.4237 0.2842
O ×3 at 0.6667 0.3333 0.1914
O ×9 at 0.6499 0.5731 0.7085
Volume 37.4 Å³ per formula unit, formation energy -148 kcal/mol

### InH2P3O10
Space group P2_1/c (No. 14), 64 atoms in the conventional cell
Cell: a = 9.869 Å, b = 9.009 Å, c = 12.292 Å, β = 123.24 °
In ×4 at 0.4442 0.8811 0.2128
P ×4 at 0.6711 0.4211 0.9683
P ×4 at 0.2428 0.5883 0.2136
P ×4 at 0.8941 0.9545 0.0085
H ×4 at 0.7538 0.3560 0.1640
H ×4 at 0.0815 0.4932 0.2653
O ×4 at 0.9160 0.0657 0.2960
O ×4 at 0.4135 0.7269 0.0771
O ×4 at 0.3696 0.0257 0.7963
O ×4 at 0.5616 0.9465 0.4056
O ×4 at 0.0202 0.6153 0.4766
O ×4 at 0.0854 0.1010 0.8717
O ×4 at 0.6988 0.2474 0.2462
O ×4 at 0.7705 0.4346 0.1167
O ×4 at 0.2742 0.0456 0.1131
O ×4 at 0.8044 0.4287 0.9326
Volume 228.5 Å³ per formula unit, formation energy -766 kcal/mol

---

KInL3 (Fm-3m), L = F, Cl, Br and I (±0.03 eV per atom)

| compound | a (Å) | volume per formula unit (Å³) | energy of formation (eV per formula unit) |
| --- | --- | --- | --- |
| KInF3 | 9.152 | 95.8 | -12.99 |
| KInCl3 | 10.823 | 158.5 | -7.92 |
| KInBr3 | 11.314 | 181.1 | -6.33 |
| KInI3 | 12.045 | 218.4 | -4.61 |

---

K3InF6 polymorphs (±7 meV/atom)

A) Pn-3, 176.5 Å³ per formula unit, energy above the lowest 19 meV/atom; a = 8.905 Å
   K: 6 to 12 F at 2.53–3.28 Å
   In: 6 F at 2.06 Å
   F: 1 In at 2.06 Å, 4 K at 2.53–3.28 Å
B) Fm-3m, 182.1 Å³ per formula unit, energy above the lowest 61 meV/atom; a = 8.998 Å
   K: 6 to 12 F at 2.45–3.19 Å
   In: 6 F at 2.05 Å
   F: 1 In at 2.05 Å, 5 K at 2.45–3.19 Å
C) P-1, 167.6 Å³ per formula unit, energy above the lowest 0 meV/atom; a = 12.202 Å, b = 12.339 Å, c = 12.360 Å, α = 91.8 °, β = 119.2 °, γ = 118.5 °
   K: 7 to 9 F at 2.47–3.40 Å
   In: 6 F at 2.04–2.08 Å
   F: 1 In at 2.04–2.08 Å, 3 to 5 K at 2.47–3.40 Å